Relaxed crystal structures (computed, from a machine-learned potential, ±5 kJ/mol per atom)

### Zr5SiSn3
Space group P6_3/mcm (No. 193), 18 atoms in the conventional cell
Cell: a = 8.602 Å, c = 5.827 Å
Zr ×4 at 0.3333 0.6667 0.5000
Zr ×6 at 0.7410 0.0000 0.2500
Si ×2 at 0.0000 0.0000 0.5000
Sn ×6 at 0.3938 0.0000 0.2500
Volume 186.7 Å³ per formula unit, formation energy -720 kJ/mol
Same arrangement of atoms: Zr5CSb3, Pt3Nb5O, Ta5Al3C, V5BGe3

### Sr5Si3
Space group I4/m (No. 87), 32 atoms in the conventional cell
Cell: a = 12.470 Å, c = 6.429 Å
Sr ×8 at 0.7010 0.5800 0.0000
Sr ×8 at 0.0913 0.2179 0.0000
Sr ×4 at 0.0000 0.5000 0.2500
Si ×8 at 0.1591 0.6499 0.0000
Si ×4 at 0.0000 0.0000 0.1905
Volume 249.9 Å³ per formula unit, formation energy -266 kJ/mol

### Sr2Si
Space group P6_3/mmc (No. 194), 6 atoms in the conventional cell
Cell: a = 5.372 Å, c = 7.465 Å
Sr ×2 at 0.6667 0.3333 0.2500
Sr ×2 at 0.0000 0.0000 0.0000
Si ×2 at 0.3333 0.6667 0.2500
Volume 93.3 Å³ per formula unit, formation energy -99 kJ/mol

### SrSi
Space group Pm-3m (No. 221), 2 atoms in the conventional cell
Cell: a = 3.778 Å
Sr ×1 at 0.0000 0.0000 0.0000
Si ×1 at 0.5000 0.5000 0.5000
Volume 53.9 Å³ per formula unit, formation energy -24 kJ/mol
Same arrangement of atoms: ReAl, AuAl, PrBi, LuCd

### SrSi
Space group Immm (No. 71), 40 atoms in the conventional cell
Cell: a = 4.782 Å, b = 12.816 Å, c = 17.896 Å
Sr ×8 at 0.0000 0.3337 0.3118
Sr ×4 at 0.5000 0.7066 0.0000
Sr ×2 at 0.5000 0.0000 0.0000
Sr ×4 at 0.5000 0.5000 0.8305
Sr ×2 at 0.0000 0.5000 0.0000
Si ×8 at 0.0000 0.6790 0.8706
Si ×8 at 0.0000 0.1554 0.0679
Si ×4 at 0.5000 0.5000 0.6430
Volume 54.8 Å³ per formula unit, formation energy -87 kJ/mol

### SrSi
Space group Pnma (No. 62), 8 atoms in the conventional cell
Cell: a = 8.839 Å, b = 4.021 Å, c = 6.082 Å
Sr ×4 at 0.1803 0.2500 0.8916
Si ×4 at 0.0340 0.2500 0.3917
Volume 54.0 Å³ per formula unit, formation energy -96 kJ/mol